Crystal structure (computed, machine-learned potential, ±3 kJ/mol per atom)

Ca5V3ClO12
Space group P6_3/m (No. 176), 42 atoms in the conventional cell
Cell: a = 10.144 Å, c = 6.666 Å
Ca ×4 at 0.3333 0.6667 0.0029; neighbours 9 O at 2.36–2.93 Å
Ca ×6 at 0.2677 0.2340 0.2500; neighbours 5 O at 2.32–2.45 Å, 2 Cl at 3.06 Å
V ×6 at 0.4151 0.0314 0.2500; neighbours 4 O at 1.69–1.74 Å
Cl ×2 at 0.0000 0.0000 0.0000; neighbours 6 Ca at 3.06 Å
O ×6 at 0.3583 0.8438 0.2500; neighbours 1 V at 1.69 Å, 2 Ca at 2.36 Å
O ×6 at 0.6121 0.1430 0.2500; neighbours 1 V at 1.74 Å, 3 Ca at 2.32–2.41 Å
O ×12 at 0.3511 0.0870 0.0481; neighbours 1 V at 1.71 Å, 3 Ca at 2.33–2.93 Å
Volume 297.0 Å³ per formula unit, formation energy -6187 kJ/mol